Relaxed crystal structure (calculated, machine-learned potential, ±4 kJ/mol per atom)

### RbPuO3
Space group Pm-3m (No. 221), 5 atoms in the conventional cell
Cell: a = 4.267 Å
Rb ×1; neighbours 12 O at 3.02 Å
Pu ×1; neighbours 6 O at 2.13 Å
O ×3; neighbours 2 Pu at 2.13 Å, 4 Rb at 3.02 Å
Volume 77.7 Å³ per formula unit, formation energy −1351 kJ/mol
Same arrangement of atoms: NiTbO3, BaPuO3, CeTiO3, CsScBr3